# CoP2O7 polymorphs (computed, ±1.5 kcal/mol)

a) P-1, 127.4 Å³ per formula unit, relative energy 7.8 kcal/mol
   Co: 5 to 6 O at 1.82–2.19 Å
   P: 4 O at 1.45–1.62 Å
   O: 0 to 2 P at 1.45–1.62 Å, 0 to 2 Co at 1.82–2.19 Å, 0 to 1 O at 1.44 Å
b) P2_1, 112.9 Å³ per formula unit, relative energy 5.7 kcal/mol
   Co: 6 O at 1.82–1.89 Å
   P: 4 O at 1.50–1.59 Å
   O: 1 to 2 P at 1.50–1.59 Å, 0 to 1 Co at 1.82–1.89 Å
c) P2_1/c, 111.9 Å³ per formula unit, relative energy 6.3 kcal/mol
   Co: 6 O at 1.81–1.88 Å
   P: 4 O at 1.50–1.59 Å
   O: 1 to 2 P at 1.50–1.59 Å, 0 to 1 Co at 1.81–1.88 Å
d) C2, 101.2 Å³ per formula unit, relative energy 11.9 kcal/mol
   Co: 6 O at 1.84–1.88 Å
   P: 4 O at 1.49–1.58 Å
   O: 1 to 2 P at 1.49–1.58 Å, 0 to 1 Co at 1.84–1.88 Å
e) C2/c, 121.9 Å³ per formula unit, relative energy 32.3 kcal/mol
   Co: 6 O at 1.82–2.14 Å
   P: 4 O at 1.45–1.62 Å
   O: 1 to 2 P at 1.45–1.62 Å, 0 to 2 Co at 1.82–2.14 Å
f) C2/c, 106.1 Å³ per formula unit, relative energy 9.2 kcal/mol
   Co: 6 O at 1.84–1.89 Å
   P: 4 O at 1.51–1.59 Å
   O: 1 to 2 P at 1.51–1.59 Å, 0 to 1 Co at 1.84–1.89 Å
g) R-3c, 114.9 Å³ per formula unit, relative energy 5.3 kcal/mol
   Co: 6 O at 1.85 Å
   P: 4 O at 1.52–1.56 Å
   O: 1 to 2 P at 1.52–1.56 Å, 0 to 1 Co at 1.85 Å
h) P-1, 122.7 Å³ per formula unit, relative energy 0.0 kcal/mol
   Co: 5 O at 1.87–1.97 Å
   P: 4 O at 1.48–1.64 Å
   O: 1 to 2 P at 1.48–1.64 Å, 0 to 1 Co at 1.87–1.97 Å, 0 to 1 O at 1.46 Å

* * *

# CoP3O9 polymorphs (±7 meV/atom)

a) Pccn, 160.9 Å³ per formula unit, energy above the lowest 6 meV/atom; a = 6.277 Å, b = 10.642 Å, c = 9.632 Å
   Co: 6 O at 1.87–2.04 Å
   P: 4 O at 1.48–1.60 Å
   O: 1 to 2 P at 1.48–1.60 Å, 0 to 1 Co at 1.87–2.04 Å

b) P-1, 165.3 Å³ per formula unit, energy above the lowest 70 meV/atom; a = 9.315 Å, b = 9.363 Å, c = 9.374 Å, α = 105.7 °, β = 108.8 °, γ = 109.5 °
   Co: 6 O at 1.87–2.19 Å
   P: 4 O at 1.44–1.63 Å
   O: 1 to 2 P at 1.44–1.63 Å, 0 to 2 Co at 1.87–2.19 Å

c) P-1, 153.6 Å³ per formula unit, energy above the lowest 52 meV/atom; a = 6.499 Å, b = 6.769 Å, c = 7.200 Å, α = 103.0 °, β = 93.2 °, γ = 93.6 °
   Co: 6 O at 1.85–2.19 Å
   P: 4 O at 1.45–1.61 Å
   O: 1 to 2 P at 1.45–1.61 Å, 0 to 2 Co at 1.85–2.19 Å

d) P2_12_12_1, 147.3 Å³ per formula unit, energy above the lowest 7 meV/atom; a = 8.295 Å, b = 8.382 Å, c = 8.473 Å
   Co: 6 O at 1.93–2.04 Å
   P: 4 O at 1.48–1.60 Å
   O: 1 to 2 P at 1.48–1.60 Å, 0 to 1 Co at 1.93–2.04 Å

e) Pbcm, 176.4 Å³ per formula unit, energy above the lowest 0 meV/atom; a = 4.840 Å, b = 11.535 Å, c = 12.640 Å
   Co: 6 O at 1.88–1.90 Å
   P: 4 O at 1.49–1.58 Å
   O: 1 to 2 P at 1.49–1.58 Å, 0 to 1 Co at 1.88–1.90 Å

* * *

# CoP4O11 polymorphs (±2 kcal/mol)

1) P2_1/c, 207.2 Å³ per formula unit, relative energy 1.3 kcal/mol; a = 8.063 Å, b = 12.276 Å, c = 11.016 Å, β = 130.5 °
   Co: 6 O at 2.05–2.12 Å
   P: 4 O at 1.45–1.63 Å
   O: 1 to 2 P at 1.45–1.63 Å, 0 to 1 Co at 2.05–2.12 Å
2) P2_1/c, 204.9 Å³ per formula unit, relative energy 0.0 kcal/mol; a = 5.304 Å, b = 22.235 Å, c = 7.392 Å, β = 109.9 °
   Co: 6 O at 2.04–2.12 Å
   P: 4 O at 1.45–1.63 Å
   O: 1 to 2 P at 1.45–1.63 Å, 0 to 1 Co at 2.04–2.12 Å
3) P-1, 195.7 Å³ per formula unit, relative energy 0.9 kcal/mol; a = 9.092 Å, b = 9.134 Å, c = 10.588 Å, α = 109.1 °, β = 108.2 °, γ = 90.8 °
   Co: 6 O at 2.01–2.21 Å
   P: 4 O at 1.45–1.63 Å
   O: 1 to 2 P at 1.45–1.63 Å, 0 to 1 Co at 2.01–2.21 Å

* * *

# CoPNO10 polymorphs (±8 kJ/mol)

A) Pmn2_1, 159.1 Å³ per formula unit, relative energy 5.7 kJ/mol
   Co: 6 O at 1.62–1.95 Å
   P: 4 O at 1.46–1.63 Å
   N: 1 O at 1.09 Å
   O: 0 to 1 O at 1.27–1.44 Å, 0 to 1 Co at 1.62–1.95 Å, 0 to 1 P at 1.46–1.63 Å, 0 to 1 N at 1.09 Å
B) P1, 171.5 Å³ per formula unit, relative energy 0.0 kJ/mol
   Co: 4 O at 1.66–2.02 Å
   P: 4 O at 1.47–1.66 Å
   N: 2 O at 1.11 Å
   O: 0 to 1 Co at 1.66–2.02 Å, 0 to 2 O at 1.34–1.48 Å, 0 to 1 N at 1.11 Å, 0 to 1 P at 1.47–1.66 Å